# Relaxed crystal structures (computed, ±0.05 eV per atom)

SmOs4B4
Space group P4_2/n (No. 86), 18 atoms in the conventional cell, origin choice 2
Cell: a = 7.510 Å, c = 4.000 Å
Sm ×2 at 0.2500 0.2500 0.7500
B ×8 at 0.9133 0.0313 0.8623
Os ×8 at 0.3938 0.6411 0.6359
Volume 112.8 Å³ per formula unit, formation energy -3.10 eV per formula unit
Same arrangement of atoms: LaCo4B4, PrCo4B4, PrFe4B4

Er2CdAl
Space group Fm-3m (No. 225), 16 atoms in the conventional cell
Cell: a = 7.208 Å
Er ×8 at 0.7500 0.7500 0.7500
Al ×4 at 0.5000 0.0000 0.0000
Cd ×4 at 0.0000 0.0000 0.0000
Volume 93.6 Å³ per formula unit, formation energy -1.65 eV per formula unit
Same arrangement of atoms: MgEu2Sn, Sm2AgTl, LiYb2Rh

CaBe2As2
Space group P-3m1 (No. 164), 5 atoms in the conventional cell
Cell: a = 3.859 Å, c = 6.766 Å
Ca ×1 at 0.0000 0.0000 0.0000
Be ×2 at 0.6667 0.3333 0.3752
As ×2 at 0.6667 0.3333 0.7193
Volume 87.2 Å³ per formula unit, formation energy -3.85 eV per formula unit
Same arrangement of atoms: SrZn2As2, EuZn2Sb2, CaBe2P2

* * *

# Relaxed crystal structures (±1.2 kcal/mol per atom)

NdCo2Al8
Space group Pbam (No. 55), 44 atoms in the conventional cell
Cell: a = 12.398 Å, b = 14.298 Å, c = 3.978 Å
Nd ×4 at 0.3399 0.6814 0.5000; neighbours 15 Al at 3.11–3.92 Å, 5 Co at 3.94–4.05 Å, 2 Nd at 3.98 Å
Al ×4 at 0.5251 0.6318 0.0000; neighbours 2 Co at 2.58 Å, 8 Al at 2.68–2.98 Å, 2 Nd at 3.12 Å
Al ×4 at 0.6685 0.4913 0.0000; neighbours 2 Co at 2.50 Å, 8 Al at 2.67–3.01 Å, 2 Nd at 3.17 Å
Al ×4 at 0.7362 0.6729 0.0000; neighbours 2 Co at 2.50 Å, 7 Al at 2.68–3.00 Å, 2 Nd at 3.15 Å
Al ×2 at 0.0000 0.0000 0.5000; neighbours 2 Co at 2.33 Å, 8 Al at 2.76–2.89 Å, 2 Nd at 3.27 Å
Al ×4 at 0.1602 0.4557 0.5000; neighbours 3 Co at 2.45–2.52 Å, 6 Al at 2.88–3.01 Å, 2 Nd at 3.92 Å
Al ×4 at 0.5955 0.7529 0.5000; neighbours 2 Co at 2.31–2.34 Å, 8 Al at 2.78–2.88 Å, 2 Nd at 3.17–3.33 Å
Al ×4 at 0.5481 0.1796 0.0000; neighbours 2 Co at 2.55 Å, 6 Al at 2.64–2.85 Å, 2 Nd at 3.14 Å
Al ×4 at 0.1597 0.6208 0.0000; neighbours 2 Co at 2.55 Å, 5 Al at 2.63–2.80 Å, 2 Nd at 3.11 Å
Al ×2 at 0.5000 0.0000 0.0000; neighbours 4 Co at 2.44 Å, 8 Al at 2.63–2.88 Å
Co ×4 at 0.0348 0.5942 0.5000; neighbours 9 Al at 2.31–2.55 Å, 1 Co at 2.83 Å, 2 Nd at 3.98–4.02 Å
Co ×4 at 0.1517 0.9033 0.5000; neighbours 9 Al at 2.33–2.58 Å, 3 Nd at 3.94–4.05 Å
Volume 176.3 Å³ per formula unit, formation energy -124 kcal/mol

Sr2MgCu4O6
Space group Pm (No. 6), 13 atoms in the conventional cell
Cell: a = 3.542 Å, b = 9.741 Å, c = 5.824 Å, β = 99.90 °
Sr ×1 at 0.4410 0.0000 0.8632; neighbours 5 O at 2.49 Å
Sr ×1 at 0.4555 0.5000 0.1308; neighbours 6 O at 2.47–2.78 Å
Mg ×1 at 0.7944 0.0000 0.4422; neighbours 4 O at 1.94–2.12 Å
Cu ×2 at 0.1475 0.8128 0.2618; neighbours 2 O at 1.77–1.87 Å
Cu ×2 at 0.9132 0.3327 0.6313; neighbours 3 O at 1.85–1.92 Å
O ×2 at 0.8897 0.8577 0.6769; neighbours 1 Cu at 1.88 Å, 1 Mg at 1.94 Å, 2 Sr at 2.49 Å
O ×1 at 0.2639 0.0000 0.2598; neighbours 2 Cu at 1.87 Å, 2 Mg at 1.99–2.12 Å, 1 Sr at 2.50 Å
O ×2 at 0.9971 0.3560 0.3162; neighbours 2 Cu at 1.77–1.92 Å, 2 Sr at 2.47–2.52 Å
O ×1 at 0.9013 0.5000 0.7817; neighbours 2 Cu at 1.85 Å, 2 Sr at 2.57–2.78 Å
Volume 197.9 Å³ per formula unit, formation energy -475 kcal/mol